## Relaxed crystal structures (calculated, ±1.2 kcal/mol per atom)

### Rb2AlAuCl6
Space group Fm-3m (No. 225), 40 atoms in the conventional cell
Cell: a = 10.016 Å
Rb ×8; neighbours 12 Cl at 3.55 Å
Al ×4; neighbours 6 Cl at 2.32 Å
Au ×4; neighbours 6 Cl at 2.69 Å
Cl ×24; neighbours 1 Al at 2.32 Å, 1 Au at 2.69 Å, 4 Rb at 3.55 Å
Volume 251.2 Å³ per formula unit, formation energy -376 kcal/mol
Same arrangement of atoms: Ba2TmMoO6, Ca2DyFeO6, Sr2GdVO6, Ba2TiUO6

---

### Cs2AlAuI6
Space group Fm-3m (No. 225), 40 atoms in the conventional cell
Cell: a = 11.416 Å
Cs ×8; neighbours 12 I at 4.04 Å
Al ×4; neighbours 6 I at 2.76 Å
Au ×4; neighbours 6 I at 2.94 Å
I ×24; neighbours 1 Al at 2.76 Å, 1 Au at 2.94 Å, 4 Cs at 4.04 Å
Volume 372.0 Å³ per formula unit, formation energy -220 kcal/mol
Same arrangement of atoms: Sr2CoTbO6, Rb2NaSmCl6, K2TlAgCl6, Cs2AgYCl6

---

### La5Cu4AuAl15
Space group I4mm (No. 107), 50 atoms in the conventional cell
Cell: a = 4.291 Å, c = 53.327 Å
La ×2; neighbours 12 Al at 3.19–3.41 Å, 4 Cu at 3.35 Å, 1 Au at 3.99 Å, 4 La at 4.29 Å
La ×2; neighbours 12 Al at 3.19–3.41 Å, 5 Cu at 3.35–3.87 Å, 4 La at 4.29 Å
La ×2; neighbours 12 Al at 3.19–3.41 Å, 5 Cu at 3.35–3.87 Å, 4 La at 4.29 Å
La ×2; neighbours 12 Al at 3.20–3.41 Å, 5 Cu at 3.35–3.88 Å, 4 La at 4.29 Å
La ×2; neighbours 12 Al at 3.21–3.54 Å, 4 Au at 3.37 Å, 1 Cu at 3.90 Å, 4 La at 4.29 Å
Al ×4; neighbours 2 Cu at 2.47 Å, 2 Al at 2.71 Å, 4 La at 3.41 Å
Al ×4; neighbours 2 Cu at 2.47 Å, 2 Al at 2.71 Å, 4 La at 3.41 Å
Al ×4; neighbours 2 Cu at 2.47 Å, 2 Al at 2.71 Å, 4 La at 3.40 Å
Al ×4; neighbours 2 Cu at 2.47 Å, 2 Al at 2.70 Å, 4 La at 3.41–3.43 Å
Al ×4; neighbours 2 Au at 2.54 Å, 2 Al at 2.71 Å, 4 La at 3.40–3.54 Å
Al ×2; neighbours 1 Cu at 2.42 Å, 4 Al at 2.71 Å, 4 La at 3.19 Å
Al ×2; neighbours 1 Cu at 2.42 Å, 4 Al at 2.71 Å, 4 La at 3.19 Å
Al ×2; neighbours 1 Cu at 2.42 Å, 4 Al at 2.71 Å, 4 La at 3.20 Å
Al ×2; neighbours 1 Au at 2.50 Å, 4 Al at 2.70 Å, 4 La at 3.21 Å
Al ×2; neighbours 1 Cu at 2.41 Å, 4 Al at 2.71 Å, 4 La at 3.19 Å
Cu ×2; neighbours 5 Al at 2.41–2.47 Å, 5 La at 3.35–3.87 Å
Cu ×2; neighbours 5 Al at 2.42–2.47 Å, 5 La at 3.35–3.87 Å
Cu ×2; neighbours 5 Al at 2.42–2.47 Å, 5 La at 3.35–3.88 Å
Cu ×2; neighbours 5 Al at 2.42–2.47 Å, 5 La at 3.35–3.90 Å
Au ×2; neighbours 5 Al at 2.50–2.54 Å, 5 La at 3.37–3.99 Å
Volume 491.1 Å³ per formula unit, formation energy -316 kcal/mol

---

### La5Cu2Au3Al15
Space group I4mm (No. 107), 50 atoms in the conventional cell
Cell: a = 4.323 Å, c = 53.655 Å
La ×2; neighbours 12 Al at 3.20–3.41 Å, 4 Cu at 3.38 Å, 1 Au at 3.93 Å, 4 La at 4.32 Å
La ×2; neighbours 12 Al at 3.21–3.41 Å, 5 Cu at 3.38–3.82 Å, 4 La at 4.32 Å
La ×2; neighbours 12 Al at 3.22–3.54 Å, 4 Au at 3.39 Å, 1 Cu at 3.85 Å, 4 La at 4.32 Å
La ×2; neighbours 12 Al at 3.22–3.55 Å, 5 Au at 3.40–3.96 Å, 4 La at 4.32 Å
La ×2; neighbours 12 Al at 3.22–3.55 Å, 5 Au at 3.40–3.95 Å, 4 La at 4.32 Å
Al ×2; neighbours 1 Cu at 2.41 Å, 4 Al at 2.72 Å, 4 La at 3.21 Å
Al ×2; neighbours 1 Au at 2.49 Å, 4 Al at 2.70 Å, 4 La at 3.22 Å
Al ×2; neighbours 1 Au at 2.49 Å, 4 Al at 2.70 Å, 4 La at 3.22 Å
Al ×2; neighbours 1 Au at 2.49 Å, 4 Al at 2.70 Å, 4 La at 3.22 Å
Al ×2; neighbours 1 Cu at 2.41 Å, 4 Al at 2.71 Å, 4 La at 3.20 Å
Al ×4; neighbours 2 Cu at 2.47 Å, 2 Al at 2.72 Å, 4 La at 3.40 Å
Al ×4; neighbours 2 Cu at 2.47 Å, 2 Al at 2.70 Å, 4 La at 3.41 Å
Al ×4; neighbours 2 Au at 2.54 Å, 2 Al at 2.70 Å, 4 La at 3.40–3.54 Å
Al ×4; neighbours 2 Au at 2.54 Å, 2 Al at 2.70 Å, 4 La at 3.40–3.55 Å
Al ×4; neighbours 2 Au at 2.54 Å, 2 Al at 2.71 Å, 4 La at 3.38–3.55 Å
Cu ×2; neighbours 5 Al at 2.41–2.47 Å, 5 La at 3.38–3.82 Å
Cu ×2; neighbours 5 Al at 2.41–2.47 Å, 5 La at 3.38–3.85 Å
Au ×2; neighbours 5 Al at 2.49–2.54 Å, 5 La at 3.39–3.96 Å
Au ×2; neighbours 5 Al at 2.49–2.54 Å, 5 La at 3.40–3.95 Å
Au ×2; neighbours 5 Al at 2.49–2.54 Å, 5 La at 3.40–3.93 Å
Volume 501.2 Å³ per formula unit, formation energy -357 kcal/mol

* * *

## Relaxed crystal structures (±5 kJ/mol per atom)

Hf2AuAl3
Space group R-3m (No. 166), 18 atoms in the conventional cell
Cell: a = 5.289 Å, c = 12.697 Å
Hf ×6; neighbours 9 Al at 3.07 Å, 3 Au at 3.10 Å, 4 Hf at 3.14–3.24 Å
Al ×9; neighbours 2 Au at 2.61 Å, 4 Al at 2.64 Å, 6 Hf at 3.07 Å
Au ×3; neighbours 6 Al at 2.61 Å, 6 Hf at 3.10 Å
Volume 102.5 Å³ per formula unit, formation energy -331 kJ/mol
Same arrangement of atoms: Zr2V3Fe, Zr2ZnAl3, Tb2FeCo3, Ta2V3Mn

HoAu3Al7
Space group R-3c (No. 167), 66 atoms in the conventional cell
Cell: a = 7.982 Å, c = 20.896 Å
Ho ×6; neighbours 6 Au at 3.21 Å, 12 Al at 3.29–3.32 Å
Al ×36; neighbours 3 Au at 2.56–2.64 Å, 5 Al at 2.79–2.86 Å, 2 Ho at 3.29–3.32 Å
Al ×6; neighbours 3 Au at 2.60 Å, 6 Al at 2.86 Å
Au ×18; neighbours 7 Al at 2.56–2.64 Å, 2 Ho at 3.21 Å
Volume 192.2 Å³ per formula unit, formation energy -570 kJ/mol
Same arrangement of atoms: GdAu3Al7, EuRh3Ge7, SmAu3Al7, ErAu3Al7

HoAuAl
Space group Pnma (No. 62), 12 atoms in the conventional cell
Cell: a = 7.092 Å, b = 4.418 Å, c = 7.675 Å
Ho ×4; neighbours 6 Au at 2.99–3.41 Å, 6 Al at 3.08–3.28 Å, 6 Ho at 3.63–4.42 Å
Al ×4; neighbours 4 Au at 2.59–2.76 Å, 6 Ho at 3.08–3.28 Å
Au ×4; neighbours 4 Al at 2.59–2.76 Å, 6 Ho at 2.99–3.41 Å
Volume 60.1 Å³ per formula unit, formation energy -244 kJ/mol

Rb2AlAuI6
Space group Fm-3m (No. 225), 40 atoms in the conventional cell
Cell: a = 11.365 Å
Rb ×8; neighbours 12 I at 4.02 Å
Al ×4; neighbours 6 I at 2.75 Å
Au ×4; neighbours 6 I at 2.93 Å
I ×24; neighbours 1 Al at 2.75 Å, 1 Au at 2.93 Å, 4 Rb at 4.02 Å
Volume 367.0 Å³ per formula unit, formation energy -853 kJ/mol
Same arrangement of atoms: Ba2HoNbO6, Rb2ScAuI6, Ba2PrBiO6, Sr2FeMoO6

LaAuAl3
Space group I4mm (No. 107), 10 atoms in the conventional cell
Cell: a = 4.351 Å, c = 10.802 Å
La ×2; neighbours 12 Al at 3.23–3.54 Å, 5 Au at 3.42–3.91 Å, 4 La at 4.35 Å
Al ×2; neighbours 1 Au at 2.48 Å, 4 Al at 2.71 Å, 4 La at 3.23 Å
Al ×4; neighbours 2 Au at 2.54 Å, 2 Al at 2.71 Å, 4 La at 3.39–3.54 Å
Au ×2; neighbours 5 Al at 2.48–2.54 Å, 5 La at 3.42–3.91 Å
Volume 102.2 Å³ per formula unit, formation energy -335 kJ/mol
Same arrangement of atoms: SrNiSi3, CaPtSi3, CaIrSi3, SmCoSi3

LaAuAl
Space group Pnma (No. 62), 12 atoms in the conventional cell
Cell: a = 7.656 Å, b = 4.630 Å, c = 7.638 Å
La ×4; neighbours 6 Au at 3.11–3.45 Å, 6 Al at 3.22–3.44 Å, 6 La at 3.72–4.63 Å
Al ×4; neighbours 4 Au at 2.68–2.80 Å, 6 La at 3.22–3.44 Å
Au ×4; neighbours 4 Al at 2.68–2.80 Å, 6 La at 3.11–3.45 Å
Volume 67.7 Å³ per formula unit, formation energy -217 kJ/mol

LiAuAl2
Space group Fm-3m (No. 225), 16 atoms in the conventional cell
Cell: a = 6.170 Å
Li ×4; neighbours 8 Al at 2.67 Å, 6 Au at 3.09 Å
Al ×8; neighbours 4 Au at 2.67 Å, 4 Li at 2.67 Å
Au ×4; neighbours 8 Al at 2.67 Å, 6 Li at 3.09 Å
Volume 58.7 Å³ per formula unit, formation energy -139 kJ/mol
Same arrangement of atoms: Mg2LaLu, CaGdZn2, CaPrAg2, Mg2LaPr

Li2AuAl
Space group F-43m (No. 216), 16 atoms in the conventional cell
Cell: a = 6.136 Å
Li ×4; neighbours 4 Li at 2.66 Å, 4 Au at 2.66 Å, 6 Al at 3.07 Å
Li ×4; neighbours 4 Al at 2.66 Å, 4 Li at 2.66 Å, 6 Au at 3.07 Å
Al ×4; neighbours 4 Au at 2.66 Å, 10 Li at 2.66–3.07 Å
Au ×4; neighbours 10 Li at 2.66–3.07 Å, 4 Al at 2.66 Å
Volume 57.8 Å³ per formula unit, formation energy -178 kJ/mol
Same arrangement of atoms: Li2CdIn, Li2AgIn, MnNi2Sb, Na2HgTl